Crystal structures (calculated, ±5 kJ/mol per atom)

Zn3Cr2N4
Space group C2/c (No. 15), 36 atoms in the conventional cell
Cell: a = 8.954 Å, b = 8.872 Å, c = 5.172 Å, β = 93.44 °
Zn ×8 at 0.1155 0.8278 0.5854; neighbours 4 N at 1.99–2.25 Å
Zn ×4 at 0.0000 0.6209 0.2500; neighbours 4 N at 2.15–2.16 Å
Cr ×8 at 0.7745 0.3914 0.0977; neighbours 4 N at 1.90–1.98 Å
N ×8 at 0.0992 0.7806 0.9948; neighbours 2 Cr at 1.90–1.98 Å, 3 Zn at 1.99–2.17 Å
N ×8 at 0.8128 0.4115 0.4762; neighbours 2 Cr at 1.90–1.98 Å, 3 Zn at 2.03–2.25 Å
Volume 102.5 Å³ per formula unit, formation energy 31 kJ/mol

N2S3O3F
Space group P2_1/c (No. 14), 36 atoms in the conventional cell
Cell: a = 6.103 Å, b = 13.401 Å, c = 6.812 Å, β = 109.31 °
S ×4 at 0.7116 0.1141 0.4325; neighbours 2 N at 1.55 Å
S ×4 at 0.4932 0.0816 0.7632; neighbours 2 N at 1.55 Å
S ×4 at 0.1074 0.3459 0.6529; neighbours 3 O at 1.43 Å, 1 F at 1.60 Å
N ×4 at 0.3644 0.9797 0.7098; neighbours 2 S at 1.56 Å
N ×4 at 0.6293 0.1213 0.6244; neighbours 2 S at 1.55 Å
O ×4 at 0.8733 0.3090 0.5885; neighbours 1 S at 1.44 Å
O ×4 at 0.1608 0.4190 0.8171; neighbours 1 S at 1.44 Å
O ×4 at 0.2863 0.2736 0.6710; neighbours 1 S at 1.43 Å
F ×4 at 0.1126 0.4107 0.4579; neighbours 1 S at 1.60 Å
Volume 131.5 Å³ per formula unit, formation energy -477 kJ/mol

Nb6HI11
Space group Pccn (No. 56), 72 atoms in the conventional cell
Cell: a = 11.280 Å, b = 15.392 Å, c = 13.411 Å
Nb ×8 at 0.1039 0.8961 0.0260; neighbours 1 H at 2.01 Å, 2 Nb at 2.76–2.80 Å, 5 I at 2.84–2.89 Å
Nb ×8 at 0.1377 0.0515 0.9216; neighbours 1 H at 2.04 Å, 2 Nb at 2.80–2.83 Å, 5 I at 2.82–2.94 Å
Nb ×8 at 0.9273 0.9482 0.8748; neighbours 1 H at 2.03 Å, 2 Nb at 2.76–2.83 Å, 5 I at 2.84–2.91 Å
H ×4 at 0.0000 0.0000 0.0000; neighbours 6 Nb at 2.01–2.04 Å
I ×8 at 0.1588 0.8884 0.8193; neighbours 3 Nb at 2.84–2.87 Å
I ×8 at 0.0223 0.8928 0.2294; neighbours 3 Nb at 2.84–2.88 Å
I ×8 at 0.9079 0.7863 0.9776; neighbours 3 Nb at 2.86–2.88 Å
I ×8 at 0.3055 0.0028 0.0668; neighbours 3 Nb at 2.82–2.86 Å
I ×8 at 0.8339 0.8723 0.6925; neighbours 2 Nb at 2.91–2.94 Å
I ×4 at 0.2500 0.7500 0.0811; neighbours 2 Nb at 2.89 Å
Volume 582.1 Å³ per formula unit, formation energy -974 kJ/mol